Relaxed crystal structure (calculated, from a machine-learned potential, ±0.03 eV/atom)

NClO2
Space group P-42_1m (No. 113), 8 atoms in the conventional cell
Cell: a = 6.361 Å, c = 3.890 Å
N ×2 at 0.0000 0.0000 0.5000
Cl ×2 at 0.0000 0.5000 0.8369; neighbours 2 O at 1.47 Å
O ×4 at 0.6385 0.8615 0.9619; neighbours 1 Cl at 1.47 Å
Volume 78.7 Å³ per formula unit, formation energy 1.389 eV/atom